Crystal structures (calculated, ±1.2 kcal/mol per atom)

CH2S3
Space group P2_1/c (No. 14), 96 atoms in the conventional cell
Cell: a = 5.825 Å, b = 22.205 Å, c = 12.879 Å, β = 90.98 °
H ×4 at 0.7748 0.7211 0.4286; neighbours 1 S at 1.35 Å
H ×4 at 0.0690 0.7285 0.3387; neighbours 1 S at 1.36 Å
H ×4 at 0.2659 0.4099 0.2829; neighbours 1 S at 1.35 Å
H ×4 at 0.4948 0.5621 0.4012; neighbours 1 S at 1.36 Å
H ×4 at 0.7252 0.6170 0.9285; neighbours 1 S at 1.35 Å
H ×4 at 0.9980 0.5227 0.1586; neighbours 1 S at 1.36 Å
H ×4 at 0.3428 0.8451 0.2269; neighbours 1 S at 1.36 Å
H ×4 at 0.4769 0.6823 0.1157; neighbours 1 S at 1.36 Å
C ×4 at 0.0599 0.6469 0.4560; neighbours 3 S at 1.65–1.73 Å
C ×4 at 0.5497 0.4824 0.2846; neighbours 3 S at 1.65–1.74 Å
C ×4 at 0.0298 0.6045 0.0444; neighbours 3 S at 1.65–1.74 Å
C ×4 at 0.5935 0.7654 0.2165; neighbours 3 S at 1.66–1.72 Å
S ×4 at 0.1627 0.5859 0.5128; neighbours 1 C at 1.65 Å
S ×4 at 0.7873 0.6711 0.4883; neighbours 1 H at 1.35 Å, 1 C at 1.73 Å
S ×4 at 0.2221 0.6852 0.3664; neighbours 1 H at 1.36 Å, 1 C at 1.73 Å
S ×4 at 0.6861 0.4452 0.1931; neighbours 1 C at 1.65 Å
S ×4 at 0.2916 0.4609 0.3390; neighbours 1 H at 1.35 Å, 1 C at 1.74 Å
S ×4 at 0.6650 0.5482 0.3344; neighbours 1 H at 1.36 Å, 1 C at 1.73 Å
S ×4 at 0.1583 0.6636 0.9941; neighbours 1 C at 1.65 Å
S ×4 at 0.7641 0.5763 0.0043; neighbours 1 H at 1.35 Å, 1 C at 1.74 Å
S ×4 at 0.1577 0.5665 0.1472; neighbours 1 H at 1.36 Å, 1 C at 1.73 Å
S ×4 at 0.7751 0.8017 0.2952; neighbours 1 C at 1.66 Å
S ×4 at 0.3323 0.7928 0.1728; neighbours 1 H at 1.36 Å, 1 C at 1.72 Å
S ×4 at 0.6697 0.6950 0.1728; neighbours 1 H at 1.36 Å, 1 C at 1.72 Å
Volume 104.1 Å³ per formula unit, formation energy 11 kcal/mol

---

Zn5H12C2P4N2O16
Space group P2_12_12_1 (No. 19), 164 atoms in the conventional cell
Cell: a = 7.243 Å, b = 13.347 Å, c = 17.927 Å
Zn ×4 at 0.5160 0.1136 0.2961; neighbours 4 O at 1.90–1.96 Å
Zn ×4 at 0.4999 0.8690 0.2733; neighbours 4 O at 1.91–1.99 Å
Zn ×4 at 0.8575 0.4989 0.4198; neighbours 4 O at 1.91–1.95 Å
Zn ×4 at 0.0544 0.8537 0.3008; neighbours 4 O at 1.90–2.01 Å
Zn ×4 at 0.0589 0.1084 0.3153; neighbours 4 O at 1.92–1.97 Å
P ×4 at 0.3170 0.9751 0.4061; neighbours 4 O at 1.51–1.58 Å
P ×4 at 0.7364 0.6891 0.3273; neighbours 4 O at 1.51–1.57 Å
P ×4 at 0.7626 0.2866 0.3517; neighbours 4 O at 1.52–1.56 Å
P ×4 at 0.8093 0.9971 0.2060; neighbours 4 O at 1.51–1.58 Å
H ×4 at 0.2590 0.2178 0.4858; neighbours 1 N at 1.03 Å
H ×4 at 0.3899 0.2533 0.4143; neighbours 1 N at 1.03 Å
H ×4 at 0.1643 0.2750 0.4128; neighbours 1 N at 1.03 Å
H ×4 at 0.2017 0.6289 0.4043; neighbours 1 N at 1.03 Å
H ×4 at 0.3997 0.6904 0.3935; neighbours 1 N at 1.03 Å
H ×4 at 0.2220 0.7514 0.4245; neighbours 1 N at 1.03 Å
H ×4 at 0.1921 0.3960 0.5129; neighbours 1 C at 1.09 Å
H ×4 at 0.3442 0.4253 0.4382; neighbours 1 C at 1.08 Å
H ×4 at 0.4310 0.3653 0.5196; neighbours 1 C at 1.09 Å
H ×4 at 0.4072 0.7213 0.5295; neighbours 1 C at 1.08 Å
H ×4 at 0.4331 0.5940 0.5034; neighbours 1 C at 1.09 Å
H ×4 at 0.2154 0.6388 0.5362; neighbours 1 C at 1.09 Å
C ×4 at 0.3138 0.3723 0.4822; neighbours 3 H at 1.08 Å, 1 N at 1.49 Å
C ×4 at 0.3387 0.6572 0.5046; neighbours 3 H at 1.08 Å, 1 N at 1.48 Å
N ×4 at 0.2782 0.2735 0.4469; neighbours 3 H at 1.03 Å, 1 C at 1.49 Å
N ×4 at 0.2856 0.6827 0.4273; neighbours 3 H at 1.03 Å, 1 C at 1.48 Å
O ×4 at 0.5946 0.2181 0.3633; neighbours 1 P at 1.54 Å, 1 Zn at 1.93 Å
O ×4 at 0.4620 0.9835 0.3409; neighbours 1 P at 1.58 Å, 2 Zn at 1.95–1.97 Å
O ×4 at 0.7012 0.0924 0.2224; neighbours 1 P at 1.52 Å, 1 Zn at 1.90 Å
O ×4 at 0.6917 0.9025 0.2042; neighbours 1 P at 1.52 Å, 1 Zn at 1.91 Å
O ×4 at 0.5749 0.7617 0.3366; neighbours 1 P at 1.53 Å, 1 Zn at 1.91 Å
O ×4 at 0.7066 0.6061 0.3836; neighbours 1 P at 1.51 Å, 1 Zn at 1.91 Å
O ×4 at 0.9210 0.5333 0.5212; neighbours 1 P at 1.51 Å, 1 Zn at 1.93 Å
O ×4 at 0.7650 0.3621 0.4154; neighbours 1 P at 1.52 Å, 1 Zn at 1.95 Å
O ×4 at 0.0925 0.5099 0.3680; neighbours 1 P at 1.51 Å, 1 Zn at 1.94 Å
O ×4 at 0.9252 0.7387 0.3346; neighbours 1 P at 1.52 Å, 1 Zn at 1.90 Å
O ×4 at 0.2583 0.8400 0.2255; neighbours 1 P at 1.56 Å, 2 Zn at 1.99–2.01 Å
O ×4 at 0.2022 0.8813 0.3895; neighbours 1 P at 1.53 Å, 1 Zn at 1.95 Å
O ×4 at 0.9527 0.9854 0.2718; neighbours 1 P at 1.58 Å, 2 Zn at 1.97 Å
O ×4 at 0.1975 0.0696 0.4038; neighbours 1 P at 1.53 Å, 1 Zn at 1.95 Å
O ×4 at 0.2740 0.1460 0.2540; neighbours 1 P at 1.57 Å, 2 Zn at 1.96 Å
O ×4 at 0.9446 0.2289 0.3505; neighbours 1 P at 1.53 Å, 1 Zn at 1.92 Å
Volume 433.2 Å³ per formula unit, formation energy -1471 kcal/mol